Crystal structure (calculated, from a machine-learned potential, ±0.7 kcal/mol per atom)

BiP4O12
Space group C2 (No. 5), 68 atoms in the conventional cell
Cell: a = 15.658 Å, b = 7.036 Å, c = 9.202 Å, β = 125.11 °
Bi ×2 at 0.0000 0.7929 0.0000; neighbours 8 O at 2.32–2.48 Å
Bi ×2 at 0.0000 0.2103 0.5000; neighbours 8 O at 2.15–2.31 Å
P ×4 at 0.1486 0.8659 0.4464; neighbours 4 O at 1.48–1.60 Å
P ×4 at 0.1329 0.4669 0.3738; neighbours 4 O at 1.46–1.59 Å
P ×4 at 0.6430 0.0322 0.8655; neighbours 4 O at 1.47–1.60 Å
P ×4 at 0.6381 0.6401 0.9329; neighbours 4 O at 1.46–1.58 Å
O ×4 at 0.1545 0.6457 0.4951; neighbours 2 P at 1.58–1.60 Å
O ×4 at 0.2396 0.4349 0.3933; neighbours 2 P at 1.58 Å
O ×4 at 0.9343 0.9484 0.5399; neighbours 1 P at 1.49 Å, 1 Bi at 2.24 Å
O ×4 at 0.3573 0.3858 0.7195; neighbours 1 P at 1.48 Å, 1 Bi at 2.33 Å
O ×4 at 0.1188 0.2973 0.4622; neighbours 1 P at 1.53 Å, 1 Bi at 2.17 Å
O ×4 at 0.6243 0.2075 0.9311; neighbours 1 P at 1.47 Å, 1 Bi at 2.44 Å
O ×4 at 0.8701 0.1202 0.2414; neighbours 1 P at 1.54 Å, 1 Bi at 2.15 Å
O ×4 at 0.7580 0.0458 0.9107; neighbours 2 P at 1.57–1.60 Å
O ×4 at 0.9305 0.4794 0.3268; neighbours 1 P at 1.50 Å, 1 Bi at 2.31 Å
O ×4 at 0.9467 0.5012 0.8152; neighbours 1 P at 1.46 Å, 1 Bi at 2.48 Å
O ×4 at 0.6575 0.8572 0.9868; neighbours 2 P at 1.58 Å
O ×4 at 0.9510 0.0698 0.0714; neighbours 1 P at 1.46 Å, 1 Bi at 2.32 Å
Volume 207.3 Å³ per formula unit, formation energy -826 kcal/mol